Relaxed crystal structures (calculated, ±5 kJ/mol per atom)

Ti2ReRu
Space group Fm-3m (No. 225), 16 atoms in the conventional cell
Cell: a = 6.162 Å
Ti ×8 at 0.7500 0.7500 0.2500
Re ×4 at 0.5000 0.5000 0.0000
Ru ×4 at 0.5000 0.5000 0.5000
Volume 58.5 Å³ per formula unit, formation energy -198 kJ/mol

---

V2ReRu
Space group Fm-3m (No. 225), 16 atoms in the conventional cell
Cell: a = 6.015 Å
V ×8 at 0.7500 0.2500 0.7500
Re ×4 at 0.5000 0.0000 0.0000
Ru ×4 at 0.5000 0.5000 0.0000
Volume 54.4 Å³ per formula unit, formation energy -121 kJ/mol

---

ReS2
Space group P-1 (No. 2), 12 atoms in the conventional cell
Cell: a = 6.343 Å, b = 6.390 Å, c = 6.441 Å, α = 91.53 °, β = 118.99 °, γ = 105.02 °
Re ×2 at 0.0581 0.4920 0.3102
Re ×2 at 0.4877 0.4976 0.2857
S ×2 at 0.2462 0.3027 0.8649
S ×2 at 0.2758 0.7579 0.6560
S ×2 at 0.7737 0.2765 0.8906
S ×2 at 0.7491 0.7869 0.6165
Volume 54.2 Å³ per formula unit, formation energy -178 kJ/mol

---

Sr2Re6S11
Space group R-3c (No. 167), 114 atoms in the conventional cell
Cell: a = 9.016 Å, c = 31.466 Å
Sr ×12 at 0.0000 0.0000 0.6890
Re ×36 at 0.6942 0.1823 0.7991
S ×36 at 0.3865 0.0023 0.8028
S ×18 at 0.0805 0.4139 0.9167
S ×12 at 0.6667 0.3333 0.7408
Volume 369.2 Å³ per formula unit, formation energy -1773 kJ/mol

---

ReTeS
Space group F-43m (No. 216), 48 atoms in the conventional cell
Cell: a = 10.009 Å
Re ×16 at 0.6521 0.6521 0.6521
Te ×16 at 0.1237 0.8763 0.6237
S ×16 at 0.8809 0.8809 0.8809
Volume 62.7 Å³ per formula unit, formation energy -122 kJ/mol

---

Re3Sb
Space group Fm-3m (No. 225), 16 atoms in the conventional cell
Cell: a = 6.325 Å
Re ×8 at 0.2500 0.7500 0.7500
Re ×4 at 0.0000 0.5000 0.0000
Sb ×4 at 0.0000 0.5000 0.5000
Volume 63.3 Å³ per formula unit, formation energy 243 kJ/mol